Li2MnCPO7 polymorphs (calculated, from a machine-learned potential, ±7 meV/atom)

a) Pc, 128.7 Å³ per formula unit, relative energy 24 meV/atom
   Li: 4 to 5 O at 1.91–2.29 Å
   Mn: 6 O at 1.90–2.34 Å
   P: 4 O at 1.51–1.54 Å
   C: 3 O at 1.25–1.33 Å
   O: 0 to 1 C at 1.25–1.33 Å, 0 to 2 Li at 1.91–2.29 Å, 0 to 1 Mn at 1.90–2.34 Å, 0 to 1 P at 1.51–1.54 Å
b) P2_1/m, 130.7 Å³ per formula unit, relative energy 12 meV/atom
   Li: 5 O at 1.95–2.34 Å
   Mn: 6 O at 1.89–2.25 Å
   P: 4 O at 1.53–1.55 Å
   C: 3 O at 1.25–1.32 Å
   O: 0 to 1 C at 1.25–1.32 Å, 0 to 2 Li at 1.95–2.34 Å, 0 to 1 Mn at 1.89–2.25 Å, 0 to 1 P at 1.53–1.55 Å
c) P1, 126.6 Å³ per formula unit, relative energy 14 meV/atom
   Li: 4 to 5 O at 1.86–2.35 Å
   Mn: 6 O at 1.89–2.32 Å
   P: 4 O at 1.52–1.55 Å
   C: 3 O at 1.25–1.34 Å
   O: 0 to 1 C at 1.25–1.34 Å, 0 to 2 Li at 1.86–2.35 Å, 0 to 1 Mn at 1.89–2.32 Å, 0 to 1 P at 1.52–1.55 Å
d) P1, 125.0 Å³ per formula unit, relative energy 11 meV/atom
   Li: 4 to 5 O at 1.87–2.48 Å
   Mn: 6 O at 1.91–2.57 Å
   P: 4 O at 1.51–1.55 Å
   C: 3 O at 1.24–1.35 Å
   O: 0 to 1 C at 1.24–1.35 Å, 0 to 2 Li at 1.87–2.48 Å, 0 to 1 Mn at 1.91–2.57 Å, 0 to 1 P at 1.51–1.55 Å
e) P-1, 128.1 Å³ per formula unit, relative energy 0 meV/atom
   Li: 5 O at 1.91–2.47 Å
   Mn: 6 O at 1.92–2.25 Å
   P: 4 O at 1.52–1.56 Å
   C: 3 O at 1.25–1.31 Å
   O: 0 to 1 C at 1.25–1.31 Å, 1 to 2 Li at 1.91–2.47 Å, 0 to 1 Mn at 1.92–2.25 Å, 0 to 1 P at 1.52–1.56 Å
f) P1, 127.9 Å³ per formula unit, relative energy 10 meV/atom
   Li: 3 to 5 O at 1.85–2.44 Å
   Mn: 6 O at 1.91–2.29 Å, 0 to 1 C at 2.37 Å
   P: 4 O at 1.51–1.56 Å
   C: 3 O at 1.25–1.35 Å, 0 to 1 Mn at 2.37 Å
   O: 0 to 1 C at 1.25–1.35 Å, 0 to 2 Li at 1.85–2.44 Å, 0 to 1 Mn at 1.91–2.29 Å, 0 to 1 P at 1.51–1.56 Å

* * *

Na5Mn2C4PO16 polymorphs (±18 kJ/mol)

a) P1, 322.4 Å³ per formula unit, energy above the lowest 0.0 kJ/mol; a = 9.494 Å, b = 9.521 Å, c = 9.699 Å, α = 92.7 °, β = 118.2 °, γ = 117.5 °
   Na: 6 to 8 O at 2.27–3.05 Å
   Mn: 6 O at 1.88–2.23 Å
   P: 4 O at 1.51–1.56 Å
   C: 3 O at 1.25–1.32 Å
   O: 0 to 1 C at 1.25–1.32 Å, 0 to 1 Mn at 1.88–2.23 Å, 0 to 4 Na at 2.27–3.05 Å, 0 to 1 P at 1.51–1.56 Å
b) P1, 322.3 Å³ per formula unit, energy above the lowest 11.8 kJ/mol; a = 9.472 Å, b = 9.588 Å, c = 9.649 Å, α = 118.9 °, β = 117.6 °, γ = 91.2 °
   Na: 6 to 8 O at 2.22–3.03 Å
   Mn: 6 O at 1.88–2.20 Å
   P: 4 O at 1.51–1.56 Å
   C: 3 O at 1.26–1.31 Å
   O: 0 to 1 C at 1.26–1.31 Å, 0 to 1 Mn at 1.88–2.20 Å, 1 to 4 Na at 2.22–3.03 Å, 0 to 1 P at 1.51–1.56 Å

* * *

NaMnCPO7 polymorphs (±7 meV/atom)

A) P1, 141.8 Å³ per formula unit, relative energy 16 meV/atom
   Na: 5 to 7 O at 2.19–2.84 Å
   Mn: 6 O at 1.84–1.93 Å, 1 C at 2.33–2.35 Å
   P: 4 O at 1.51–1.55 Å
   C: 3 O at 1.20–1.34 Å, 1 Mn at 2.33–2.35 Å
   O: 0 to 1 C at 1.20–1.34 Å, 0 to 2 Na at 2.19–2.84 Å, 0 to 1 Mn at 1.84–1.93 Å, 0 to 1 P at 1.51–1.55 Å
B) Cm, 137.3 Å³ per formula unit, relative energy 21 meV/atom
   Na: 7 O at 2.24–3.02 Å
   Mn: 6 O at 1.85–1.95 Å, 1 C at 2.35 Å
   P: 4 O at 1.51–1.56 Å
   C: 3 O at 1.19–1.35 Å, 1 Mn at 2.35 Å
   O: 0 to 1 C at 1.19–1.35 Å, 0 to 2 Na at 2.24–3.02 Å, 0 to 1 Mn at 1.85–1.95 Å, 0 to 1 P at 1.51–1.56 Å
C) P-1, 137.2 Å³ per formula unit, relative energy 0 meV/atom
   Na: 7 O at 2.24–2.72 Å
   Mn: 6 O at 1.86–1.91 Å, 1 C at 2.34 Å
   P: 4 O at 1.52–1.54 Å
   C: 3 O at 1.21–1.33 Å, 1 Mn at 2.34 Å
   O: 0 to 1 C at 1.21–1.33 Å, 0 to 2 Na at 2.24–2.72 Å, 0 to 1 Mn at 1.86–1.91 Å, 0 to 1 P at 1.52–1.54 Å
D) P-1, 135.3 Å³ per formula unit, relative energy 3 meV/atom
   Na: 5 to 7 O at 2.24–3.00 Å
   Mn: 6 O at 1.87–1.95 Å, 1 C at 2.33 Å
   P: 4 O at 1.51–1.54 Å
   C: 3 O at 1.21–1.33 Å, 1 Mn at 2.33 Å
   O: 0 to 1 C at 1.21–1.33 Å, 0 to 2 Na at 2.24–3.00 Å, 0 to 1 Mn at 1.87–1.95 Å, 0 to 1 P at 1.51–1.54 Å

* * *

Isostructural X2Mn17C3, X = Ho, Er, Tm and Lu, P6_3/mmc (No. 194) (±1.2 kcal/mol per atom)

| compound | a (Å) | c (Å) | volume per formula unit (Å³) | X–C distance (Å) | formation energy (kcal/mol) |
| --- | --- | --- | --- | --- | --- |
| Ho2Mn17C3 | 8.649 | 8.467 | 274.2 | 2.47 | -61 |
| Er2Mn17C3 | 8.635 | 8.466 | 273.4 | 2.46 | -62 |
| Tm2Mn17C3 | 8.624 | 8.467 | 272.7 | 2.46 | -61 |
| Lu2Mn17C3 | 8.596 | 8.458 | 270.6 | 2.45 | -61 |

* * *

Na2LiMnCPO7 polymorphs (±7 meV/atom)

1) P1, 147.4 Å³ per formula unit, energy above the lowest 0 meV/atom; a = 5.053 Å, b = 6.667 Å, c = 8.796 Å, α = 95.7 °, β = 90.9 °, γ = 90.2 °
   Na: 7 O at 2.26–2.95 Å
   Li: 4 O at 1.90–2.38 Å
   Mn: 5 to 6 O at 2.05–2.32 Å
   P: 4 O at 1.53–1.55 Å
   C: 3 O at 1.28 Å
   O: 0 to 1 C at 1.28 Å, 0 to 1 Li at 1.90–2.38 Å, 1 to 3 Na at 2.26–2.95 Å, 0 to 1 Mn at 2.05–2.32 Å, 0 to 1 P at 1.53–1.55 Å

2) P1, 147.0 Å³ per formula unit, energy above the lowest 2 meV/atom; a = 6.669 Å, b = 8.756 Å, c = 10.089 Å, α = 89.0 °, β = 90.0 °, γ = 86.6 °
   Na: 6 to 7 O at 2.21–3.00 Å
   Li: 3 to 4 O at 1.94–2.11 Å
   Mn: 5 to 6 O at 2.06–2.66 Å
   P: 4 O at 1.52–1.55 Å
   C: 3 O at 1.28–1.30 Å
   O: 0 to 1 C at 1.28–1.30 Å, 1 to 4 Na at 2.21–3.00 Å, 0 to 2 Li at 1.94–2.11 Å, 0 to 1 Mn at 2.06–2.66 Å, 0 to 1 P at 1.52–1.55 Å

3) P1, 148.0 Å³ per formula unit, energy above the lowest 2 meV/atom; a = 6.714 Å, b = 8.711 Å, c = 10.133 Å, α = 92.0 °, β = 90.1 °, γ = 90.6 °
   Na: 5 to 7 O at 2.18–2.99 Å
   Li: 4 O at 1.97–2.28 Å
   Mn: 5 to 6 O at 2.07–2.64 Å
   P: 4 O at 1.53–1.55 Å
   C: 3 O at 1.28–1.30 Å
   O: 0 to 1 C at 1.28–1.30 Å, 0 to 3 Na at 2.18–2.99 Å, 0 to 2 Li at 1.97–2.28 Å, 0 to 1 Mn at 2.07–2.64 Å, 0 to 1 P at 1.53–1.55 Å

4) P1, 147.3 Å³ per formula unit, energy above the lowest 1 meV/atom; a = 6.680 Å, b = 8.744 Å, c = 10.093 Å, α = 90.8 °, β = 90.0 °, γ = 91.4 °
   Na: 6 to 7 O at 2.23–3.00 Å
   Li: 4 O at 1.93–2.26 Å
   Mn: 5 to 6 O at 2.06–2.28 Å
   P: 4 O at 1.52–1.55 Å
   C: 3 O at 1.28 Å
   O: 0 to 1 C at 1.28 Å, 0 to 2 Li at 1.93–2.26 Å, 1 to 4 Na at 2.23–3.00 Å, 0 to 1 Mn at 2.06–2.28 Å, 0 to 1 P at 1.52–1.55 Å

5) P1, 147.7 Å³ per formula unit, energy above the lowest 1 meV/atom; a = 6.700 Å, b = 8.725 Å, c = 10.117 Å, α = 87.5 °, β = 89.6 °, γ = 89.1 °
   Na: 5 to 7 O at 2.21–2.94 Å
   Li: 4 to 5 O at 1.94–2.37 Å
   Mn: 5 to 6 O at 2.07–2.62 Å
   P: 4 O at 1.53–1.55 Å
   C: 3 O at 1.27–1.30 Å
   O: 0 to 1 C at 1.27–1.30 Å, 0 to 2 Li at 1.94–2.37 Å, 1 to 3 Na at 2.21–2.94 Å, 0 to 1 Mn at 2.07–2.62 Å, 0 to 1 P at 1.53–1.55 Å

6) P1, 147.3 Å³ per formula unit, energy above the lowest 3 meV/atom; a = 6.679 Å, b = 8.751 Å, c = 10.084 Å, α = 91.2 °, β = 90.1 °, γ = 91.6 °
   Na: 6 to 7 O at 2.21–3.03 Å
   Li: 4 O at 1.96–2.26 Å
   Mn: 5 to 6 O at 2.06–2.30 Å
   P: 4 O at 1.53–1.55 Å
   C: 3 O at 1.28–1.30 Å
   O: 0 to 1 C at 1.28–1.30 Å, 1 to 4 Na at 2.21–3.03 Å, 0 to 2 Li at 1.96–2.26 Å, 0 to 1 Mn at 2.06–2.30 Å, 0 to 1 P at 1.53–1.55 Å

* * *

Mg6MnCO8 polymorphs (±10 kJ/mol)

A) Amm2, 155.0 Å³ per formula unit, energy above the lowest 0.0 kJ/mol
   Mg: 6 O at 2.02–2.47 Å
   Mn: 6 O at 2.08–2.28 Å
   C: 2 O at 1.33 Å
   O: 2 to 6 Mg at 2.02–2.47 Å, 0 to 2 Mn at 2.08–2.28 Å, 0 to 1 C at 1.33 Å
B) Amm2, 154.3 Å³ per formula unit, energy above the lowest 66.0 kJ/mol
   Mg: 6 O at 2.08–2.34 Å
   Mn: 6 O at 2.08–2.11 Å
   C: 2 O at 1.36 Å
   O: 4 to 6 Mg at 2.08–2.34 Å, 0 to 2 Mn at 2.08–2.11 Å, 0 to 1 C at 1.36 Å

* * *

Li3MnCPO7 polymorphs (±8 kJ/mol)

a) P2_1/c, 129.4 Å³ per formula unit, relative energy 25.1 kJ/mol; a = 8.533 Å, b = 6.394 Å, c = 9.500 Å, β = 93.1 °
   Li: 4 to 5 O at 1.90–2.46 Å
   Mn: 6 O at 2.11–2.42 Å
   P: 4 O at 1.53–1.55 Å
   C: 3 O at 1.27–1.31 Å
   O: 0 to 1 C at 1.27–1.31 Å, 1 to 3 Li at 1.90–2.46 Å, 0 to 1 Mn at 2.11–2.42 Å, 0 to 1 P at 1.53–1.55 Å

b) P1, 135.0 Å³ per formula unit, relative energy 17.2 kJ/mol; a = 6.513 Å, b = 8.607 Å, c = 9.820 Å, α = 90.3 °, β = 91.1 °, γ = 101.1 °
   Li: 4 to 5 O at 1.89–2.31 Å
   Mn: 5 to 6 O at 2.04–2.58 Å
   P: 4 O at 1.52–1.56 Å
   C: 3 O at 1.26–1.32 Å
   O: 0 to 1 C at 1.26–1.32 Å, 0 to 4 Li at 1.89–2.31 Å, 0 to 2 Mn at 2.04–2.58 Å, 0 to 1 P at 1.52–1.56 Å

c) P1, 135.4 Å³ per formula unit, relative energy 0.0 kJ/mol; a = 4.854 Å, b = 8.637 Å, c = 13.208 Å, α = 102.1 °, β = 90.3 °, γ = 90.1 °
   Li: 4 to 5 O at 1.88–2.43 Å
   Mn: 5 to 6 O at 2.04–2.30 Å
   P: 4 O at 1.51–1.56 Å
   C: 3 O at 1.26–1.30 Å
   O: 0 to 1 C at 1.26–1.30 Å, 1 to 3 Li at 1.88–2.43 Å, 0 to 2 Mn at 2.04–2.30 Å, 0 to 1 P at 1.51–1.56 Å

* * *

Relaxed crystal structure (±0.7 kcal/mol per atom)

### Na3Mn2C2P2O14
Space group P1 (No. 1), 23 atoms in the conventional cell
Cell: a = 5.164 Å, b = 6.248 Å, c = 8.982 Å, α = 89.38 °, β = 88.86 °, γ = 89.33 °
Na ×1; neighbours 7 O at 2.15–2.96 Å
Na ×1; neighbours 7 O at 2.22–2.98 Å
Na ×1; neighbours 6 O at 2.19–2.95 Å
Mn ×1; neighbours 6 O at 1.87–1.94 Å, 1 C at 2.34 Å
Mn ×1; neighbours 6 O at 1.91–2.16 Å
P ×1; neighbours 4 O at 1.52–1.55 Å
P ×1; neighbours 4 O at 1.52–1.55 Å
C ×1; neighbours 3 O at 1.23–1.31 Å, 1 Mn at 2.34 Å
C ×1; neighbours 3 O at 1.22–1.34 Å
O ×1; neighbours 1 C at 1.22 Å, 1 Na at 2.15 Å
O ×1; neighbours 1 C at 1.31 Å, 1 Mn at 1.91 Å, 1 Na at 2.55 Å
O ×1; neighbours 1 C at 1.31 Å, 1 Mn at 1.92 Å, 1 Na at 2.49 Å
O ×1; neighbours 1 P at 1.54 Å, 1 Mn at 1.87 Å
O ×1; neighbours 1 P at 1.55 Å, 1 Mn at 1.94 Å, 2 Na at 2.43–2.96 Å
O ×1; neighbours 1 P at 1.55 Å, 1 Mn at 1.91 Å, 1 Na at 2.46 Å
O ×1; neighbours 1 P at 1.53 Å, 1 Mn at 1.93 Å, 1 Na at 2.40 Å
O ×1; neighbours 1 P at 1.52 Å, 1 Mn at 2.12 Å, 2 Na at 2.36–2.49 Å
O ×1; neighbours 1 P at 1.55 Å, 1 Mn at 1.92 Å, 2 Na at 2.95–2.98 Å
O ×1; neighbours 1 P at 1.53 Å, 1 Mn at 1.93 Å, 2 Na at 2.62–2.98 Å
O ×1; neighbours 1 P at 1.52 Å, 1 Mn at 1.93 Å, 1 Na at 2.38 Å
O ×1; neighbours 1 C at 1.30 Å, 1 Mn at 2.16 Å, 2 Na at 2.19–2.22 Å
O ×1; neighbours 1 C at 1.34 Å, 1 Mn at 1.93 Å, 2 Na at 2.28 Å
O ×1; neighbours 1 C at 1.23 Å, 2 Na at 2.27 Å
Volume 289.7 Å³ per formula unit, formation energy -1112 kcal/mol